Crystal structures (computed, from a machine-learned potential, ±1.2 kcal/mol per atom)

### Mg3Co2Ge3O12
Space group Ia-3d (No. 230), 160 atoms in the conventional cell
Cell: a = 11.672 Å
Mg ×24 at 0.6250 0.0000 0.2500; neighbours 8 O at 2.21–2.33 Å
Co ×16 at 0.2500 0.2500 0.2500; neighbours 6 O at 1.90 Å
Ge ×24 at 0.7500 0.1250 0.0000; neighbours 4 O at 1.75 Å
O ×96 at 0.5990 0.1957 0.2233; neighbours 1 Ge at 1.75 Å, 1 Co at 1.90 Å, 2 Mg at 2.21–2.33 Å
Volume 198.8 Å³ per formula unit, formation energy −985 kcal/mol
Same arrangement of atoms: Mg3Ti2Si3O12, Pr3Sc2Fe3O12, Li3Fe2P3O12, Li3Fe2Ge3O12

### Mn3Co4Ge6
Space group Cm (No. 8), 26 atoms in the conventional cell
Cell: a = 5.072 Å, b = 8.697 Å, c = 7.837 Å, β = 90.02 °
Mn ×2 at 0.4973 0.5000 0.9977; neighbours 8 Ge at 2.63–2.93 Å, 8 Co at 3.06–3.38 Å, 4 Mn at 3.17 Å
Mn ×4 at 0.7498 0.2503 0.7520; neighbours 6 Ge at 2.49–2.61 Å, 2 Co at 2.51 Å, 4 Mn at 2.54–3.17 Å
Co ×2 at 0.9988 0.5000 0.7518; neighbours 6 Ge at 2.47–2.63 Å, 6 Mn at 2.51–3.19 Å
Co ×4 at 0.7334 0.2681 0.2493; neighbours 6 Ge at 2.39–2.77 Å, 4 Co at 2.54–2.56 Å, 2 Mn at 3.06–3.33 Å
Co ×2 at 0.0366 0.5000 0.2507; neighbours 6 Ge at 2.39–2.80 Å, 4 Co at 2.54 Å, 2 Mn at 3.07–3.38 Å
Ge ×4 at 0.0002 0.3346 0.0088; neighbours 4 Co at 2.39–2.47 Å, 5 Mn at 2.49–2.93 Å, 1 Ge at 2.88 Å
Ge ×2 at 0.4992 0.5000 0.6622; neighbours 1 Ge at 2.57 Å, 5 Mn at 2.61–2.63 Å, 2 Co at 2.63 Å
Ge ×2 at 0.4990 0.5000 0.3340; neighbours 6 Co at 2.43–2.80 Å, 1 Ge at 2.57 Å, 1 Mn at 2.64 Å
Ge ×4 at 0.0008 0.3338 0.4918; neighbours 4 Co at 2.39–2.50 Å, 2 Mn at 2.51 Å
Volume 172.8 Å³ per formula unit, formation energy −54 kcal/mol

### Mn4CoNi3Ge4
Space group Pm (No. 6), 12 atoms in the conventional cell
Cell: a = 6.048 Å, b = 3.703 Å, c = 7.066 Å, β = 90.14 °
Mn ×1 at 0.5294 0.5000 0.3211; neighbours 5 Ge at 2.56–2.64 Å, 1 Co at 2.78 Å, 5 Ni at 2.82–2.89 Å, 6 Mn at 3.16–3.70 Å
Mn ×1 at 0.0305 0.5000 0.1786; neighbours 5 Ge at 2.57–2.64 Å, 5 Ni at 2.78–2.82 Å, 1 Co at 2.86 Å, 6 Mn at 3.16–3.70 Å
Mn ×1 at 0.4715 0.0000 0.6795; neighbours 5 Ge at 2.56–2.63 Å, 4 Ni at 2.79–2.88 Å, 2 Co at 2.82 Å, 6 Mn at 3.16–3.70 Å
Mn ×1 at 0.9694 0.0000 0.8202; neighbours 5 Ge at 2.56–2.63 Å, 4 Ni at 2.78–2.87 Å, 2 Co at 2.82 Å, 6 Mn at 3.16–3.70 Å
Co ×1 at 0.6469 0.5000 0.9407; neighbours 4 Ge at 2.32–2.37 Å, 2 Ni at 2.70 Å, 6 Mn at 2.78–2.86 Å
Ni ×1 at 0.1432 0.5000 0.5603; neighbours 4 Ge at 2.33–2.37 Å, 2 Ni at 2.68 Å, 6 Mn at 2.78–2.89 Å
Ni ×1 at 0.3534 0.0000 0.0606; neighbours 4 Ge at 2.33–2.37 Å, 2 Co at 2.70 Å, 6 Mn at 2.79–2.87 Å
Ni ×1 at 0.8547 0.0000 0.4392; neighbours 4 Ge at 2.34–2.38 Å, 2 Ni at 2.68 Å, 6 Mn at 2.78–2.88 Å
Ge ×1 at 0.2631 0.5000 0.8742; neighbours 3 Ni at 2.33 Å, 1 Co at 2.37 Å, 5 Mn at 2.57–2.63 Å
Ge ×1 at 0.7585 0.5000 0.6268; neighbours 1 Co at 2.32 Å, 3 Ni at 2.35–2.37 Å, 5 Mn at 2.56–2.63 Å
Ge ×1 at 0.7389 0.0000 0.1234; neighbours 2 Co at 2.32 Å, 2 Ni at 2.34–2.37 Å, 5 Mn at 2.56–2.64 Å
Ge ×1 at 0.2406 0.0000 0.3755; neighbours 4 Ni at 2.33–2.38 Å, 5 Mn at 2.56–2.64 Å
Volume 158.2 Å³ per formula unit, formation energy −88 kcal/mol

### Mn2Co2SiGe
Space group Pmc2_1 (No. 26), 12 atoms in the conventional cell
Cell: a = 3.741 Å, b = 6.935 Å, c = 5.873 Å
Mn ×2 at 0.5000 0.9317 0.4717; neighbours 1 Si at 2.56 Å, 4 Ge at 2.59 Å, 6 Co at 2.75–2.86 Å, 6 Mn at 3.09–3.74 Å
Mn ×2 at 0.0000 0.5612 0.5192; neighbours 4 Si at 2.57 Å, 2 Ge at 2.60–3.33 Å, 6 Co at 2.66–2.82 Å, 6 Mn at 3.06–3.74 Å
Co ×2 at 0.5000 0.3163 0.3476; neighbours 2 Si at 2.26–2.27 Å, 2 Ge at 2.32 Å, 6 Mn at 2.72–2.82 Å, 2 Co at 2.76 Å
Co ×2 at 0.0000 0.1978 0.6643; neighbours 2 Si at 2.27 Å, 2 Ge at 2.35–2.37 Å, 6 Mn at 2.66–2.86 Å, 2 Co at 2.76 Å
Si ×2 at 0.5000 0.3745 0.7281; neighbours 4 Co at 2.26–2.27 Å, 5 Mn at 2.56–2.58 Å
Ge ×2 at 0.0000 0.1295 0.2691; neighbours 4 Co at 2.32–2.37 Å, 6 Mn at 2.59–3.33 Å
Volume 76.2 Å³ per formula unit, formation energy −49 kcal/mol

### MoCoGe
Space group Amm2 (No. 38), 24 atoms in the conventional cell
Cell: a = 7.475 Å, b = 4.975 Å, c = 8.461 Å
Co ×4 at 0.7410 0.0000 0.9990; neighbours 4 Ge at 2.30–2.37 Å, 2 Co at 2.45 Å, 6 Mo at 2.87–2.93 Å
Co ×4 at 0.0000 0.2437 0.5938; neighbours 2 Ge at 2.39–2.52 Å, 4 Co at 2.43–2.55 Å, 6 Mo at 2.68–2.87 Å
Ge ×2 at 0.0000 0.0000 0.8376; neighbours 6 Co at 2.37–2.52 Å, 6 Mo at 2.76–2.83 Å
Ge ×4 at 0.5000 0.7541 0.4121; neighbours 2 Co at 2.32 Å, 4 Ge at 2.40–2.53 Å, 6 Mo at 2.77–2.85 Å
Ge ×2 at 0.5000 0.0000 0.1682; neighbours 2 Co at 2.30 Å, 4 Ge at 2.40–2.51 Å, 6 Mo at 2.76–2.86 Å
Mo ×4 at 0.8202 0.0000 0.3310; neighbours 4 Mo at 2.69–3.04 Å, 7 Co at 2.73–2.93 Å, 5 Ge at 2.76–2.83 Å
Mo ×4 at 0.6892 0.0000 0.6608; neighbours 5 Co at 2.68–2.89 Å, 7 Ge at 2.76–2.86 Å, 4 Mo at 2.83–3.04 Å
Volume 39.3 Å³ per formula unit, formation energy 1 kcal/mol

### Co2Ge5N8
Space group Pbca (No. 61), 120 atoms in the conventional cell
Cell: a = 10.213 Å, b = 13.839 Å, c = 11.005 Å
Co ×8 at 0.8769 0.0095 0.9155; neighbours 5 N at 2.09–2.38 Å
Co ×8 at 0.9042 0.0522 0.6481; neighbours 3 N at 1.93–2.05 Å
Ge ×8 at 0.7689 0.8464 0.5973; neighbours 4 N at 1.82–1.85 Å
Ge ×8 at 0.7619 0.7215 0.8334; neighbours 4 N at 1.83–1.86 Å
Ge ×8 at 0.0235 0.8424 0.7456; neighbours 4 N at 1.82 Å
Ge ×8 at 0.0004 0.7819 0.0126; neighbours 4 N at 1.81–1.84 Å
Ge ×8 at 0.8562 0.9567 0.1717; neighbours 4 N at 1.83–1.87 Å
N ×8 at 0.7445 0.0246 0.0682; neighbours 2 Ge at 1.82–1.87 Å, 2 Co at 2.05–2.17 Å
N ×8 at 0.9584 0.9052 0.0503; neighbours 2 Ge at 1.81–1.84 Å, 2 Co at 2.09–2.23 Å
N ×8 at 0.7292 0.8986 0.2684; neighbours 2 Ge at 1.84–1.86 Å, 2 Co at 2.02–2.33 Å
N ×8 at 0.0172 0.9738 0.7488; neighbours 2 Ge at 1.82 Å, 2 Co at 1.93–2.38 Å
N ×8 at 0.8636 0.7026 0.9701; neighbours 3 Ge at 1.83 Å
N ×8 at 0.1080 0.7824 0.6194; neighbours 3 Ge at 1.83–1.86 Å
N ×8 at 0.8509 0.8072 0.7374; neighbours 3 Ge at 1.83 Å
N ×8 at 0.1058 0.7919 0.8790; neighbours 3 Ge at 1.83–1.85 Å
Volume 194.4 Å³ per formula unit, formation energy 29 kcal/mol